# Crystal structures (computed, ±0.03 eV per atom)

### Zn2SnWO6
Space group P2_1 (No. 4), 20 atoms in the conventional cell
Cell: a = 5.584 Å, b = 5.327 Å, c = 8.607 Å, β = 96.42 °
Zn ×2 at 0.1975 0.0169 0.0262
Zn ×2 at 0.3193 0.9908 0.4961
Sn ×2 at 0.8386 0.0030 0.7036
W ×2 at 0.7545 0.9993 0.2417
O ×2 at 0.7284 0.2986 0.1434
O ×2 at 0.8415 0.6802 0.3492
O ×2 at 0.0656 0.1244 0.3414
O ×2 at 0.4393 0.9194 0.1961
O ×2 at 0.1118 0.3461 0.9308
O ×2 at 0.6472 0.1214 0.4650
Volume 127.2 Å³ per formula unit, formation energy −18.16 eV per formula unit

---

### Ba2CoWO6
Space group Fm-3m (No. 225), 40 atoms in the conventional cell
Cell: a = 8.074 Å
Ba ×8 at 0.7500 0.2500 0.2500
Co ×4 at 0.5000 0.0000 0.0000
W ×4 at 0.0000 0.0000 0.0000
O ×24 at 0.0000 0.0000 0.2383
Volume 131.6 Å³ per formula unit, formation energy −26.65 eV per formula unit
Same arrangement of atoms: Cs2KAsCl6, Sr2ZrSnO6, K2AgCeI6, Cs2SmAuCl6